Crystal structures (computed, machine-learned potential, ±0.05 eV per atom)

Mg3MnO4
Space group I4/mmm (No. 139), 16 atoms in the conventional cell
Cell: a = 4.256 Å, c = 8.519 Å
Mg ×2; neighbours 6 O at 2.06–2.13 Å
Mg ×4; neighbours 6 O at 2.13 Å
Mn ×2; neighbours 6 O at 2.13–2.20 Å
O ×4; neighbours 4 Mg at 2.13 Å, 2 Mn at 2.13 Å
O ×4; neighbours 5 Mg at 2.06–2.13 Å, 1 Mn at 2.20 Å
Volume 77.2 Å³ per formula unit, formation energy -22.65 eV per formula unit

TaNbRu2
Space group I4/mmm (No. 139), 8 atoms in the conventional cell
Cell: a = 4.294 Å, c = 6.767 Å
Ta ×2; neighbours 8 Ru at 2.73 Å, 6 Nb at 3.04–3.38 Å
Nb ×2; neighbours 8 Ru at 2.73 Å, 6 Ta at 3.04–3.38 Å
Ru ×4; neighbours 4 Nb at 2.73 Å, 4 Ta at 2.73 Å, 6 Ru at 3.04–3.38 Å
Volume 62.4 Å³ per formula unit, formation energy -1.12 eV per formula unit

Cu4Sn7S16
Space group R3m (No. 160), 81 atoms in the conventional cell
Cell: a = 7.341 Å, c = 35.784 Å
Cu ×3; neighbours 6 S at 2.51–2.53 Å
Cu ×3; neighbours 4 S at 2.23–2.94 Å
Cu ×3; neighbours 4 S at 2.23–2.76 Å
Cu ×3; neighbours 4 S at 2.32 Å
Sn ×9; neighbours 6 S at 2.50–2.60 Å
Sn ×3; neighbours 6 S at 2.52–2.59 Å
Sn ×9; neighbours 6 S at 2.51–2.60 Å
S ×3; neighbours 3 Sn at 2.57 Å
S ×9; neighbours 2 Cu at 2.23–2.51 Å, 2 Sn at 2.51 Å
S ×3; neighbours 3 Sn at 2.57 Å, 1 Cu at 2.94 Å
S ×9; neighbours 1 Cu at 2.32 Å, 3 Sn at 2.59 Å
S ×9; neighbours 3 Sn at 2.52–2.57 Å
S ×3; neighbours 3 Sn at 2.57 Å, 1 Cu at 2.76 Å
S ×9; neighbours 2 Cu at 2.23–2.53 Å, 2 Sn at 2.50 Å
S ×3; neighbours 1 Cu at 2.32 Å, 3 Sn at 2.60 Å
Volume 556.6 Å³ per formula unit, formation energy -13.30 eV per formula unit

MgMnPt2
Space group I4/mmm (No. 139), 8 atoms in the conventional cell
Cell: a = 4.119 Å, c = 7.062 Å
Mg ×2; neighbours 8 Pt at 2.71 Å, 6 Mn at 2.91–3.53 Å
Mn ×2; neighbours 8 Pt at 2.71 Å, 6 Mg at 2.91–3.53 Å
Pt ×4; neighbours 4 Mg at 2.71 Å, 4 Mn at 2.71 Å, 4 Pt at 2.91 Å
Volume 59.9 Å³ per formula unit, formation energy -2.77 eV per formula unit

Ce4Sm
Space group R-3m (No. 166), 15 atoms in the conventional cell
Cell: a = 3.541 Å, c = 43.646 Å
Ce ×6; neighbours 12 Ce at 3.54–5.01 Å, 3 Sm at 3.58 Å
Ce ×6; neighbours 18 Ce at 3.53–5.01 Å
Sm ×3; neighbours 6 Sm at 3.54 Å, 6 Ce at 3.58 Å
Volume 157.9 Å³ per formula unit, formation energy 0.08 eV per formula unit

W2ReC
Space group P3m1 (No. 156), 8 atoms in the conventional cell
Cell: a = 2.961 Å, c = 13.763 Å
Re ×1; neighbours 3 C at 2.09 Å, 6 W at 2.81–2.99 Å, 6 Re at 2.96 Å
Re ×1; neighbours 6 W at 2.74–2.77 Å, 6 Re at 2.96 Å
W ×1; neighbours 3 C at 2.10 Å, 3 Re at 2.77 Å, 9 W at 2.96–2.99 Å
W ×1; neighbours 3 C at 2.12 Å, 9 W at 2.87–2.96 Å, 3 Re at 2.99 Å
W ×1; neighbours 6 Re at 2.74–2.81 Å, 6 W at 2.96 Å
W ×1; neighbours 3 C at 2.10 Å, 12 W at 2.87–2.99 Å
C ×1; neighbours 6 W at 2.10 Å
C ×1; neighbours 3 Re at 2.09 Å, 3 W at 2.12 Å
Volume 52.2 Å³ per formula unit, formation energy 0.81 eV per formula unit